Crystal structure (calculated, machine-learned potential, ±3 kJ/mol per atom)

Rb3LaBr6
Space group Fm-3m (No. 225), 40 atoms in the conventional cell
Cell: a = 12.120 Å
Rb ×4 at 0.0000 0.5000 0.0000; neighbours 6 Br at 3.17 Å
Rb ×8 at 0.7500 0.7500 0.2500; neighbours 12 Br at 4.29 Å
La ×4 at 0.0000 0.0000 0.0000; neighbours 6 Br at 2.89 Å
Br ×24 at 0.7388 0.5000 0.0000; neighbours 1 La at 2.89 Å, 5 Rb at 3.17–4.29 Å
Volume 445.1 Å³ per formula unit, formation energy -1942 kJ/mol
Same arrangement of atoms: Rb3YF6, Rb3AsCl6, K3AlI6, Cs3ScBr6

* * *

Lowest-energy products of mixtures of solids, 0 K

RbBr + IrBr3: no products of lower energy found

GeI2 + 2 Ag ⟶ Ge + 2 AgI
Formation energies (kJ/mol): GeI2 -89; Ag 0; Ge 0; AgI -62.
ΔE = 1×(0) + 2×(-62) − 1×(-89) − 2×(0) = -35 ± 10 kJ/mol

Cs2O + Dy2O3 ⟶ 2 CsDyO2
Formation energies (kJ/mol): Cs2O -339; Dy2O3 -1871; CsDyO2 -1142.
ΔE = 2×(-1142) − 1×(-339) − 1×(-1871) = -74 ± 13 kJ/mol

TbN + In: no products of lower energy found

TlBr + GeBr4: no products of lower energy found

RhF3 + TbF3: no products of lower energy found

* * *

Reaction energies between solids at 0 K

4 RbBr + HfO2 → 2 Rb2O + HfBr4
Formation energies (kcal/mol): RbBr −92.87; HfO2 −268.22; Rb2O −77.43; HfBr4 −169.38.
ΔE = 2×(−77.43) + 1×(−169.38) − 4×(−92.87) − 1×(−268.22) ≈ 315 ± 4 kcal/mol

3 K2Te + 2 ScCl3 → 6 KCl + Sc2Te3
Formation energies (kcal/mol): K2Te −82.0; ScCl3 −227.3; KCl −104.4; Sc2Te3 −165.0.
ΔE = 6×(−104.4) + 1×(−165.0) − 3×(−82.0) − 2×(−227.3) ≈ −91 ± 12 kcal/mol

2 Li2Te + ZrO2 → 2 Li2O + ZrTe2
Formation energies (kcal/mol): Li2Te −83.1; ZrO2 −262.9; Li2O −143.6; ZrTe2 −71.0.
ΔE = 2×(−143.6) + 1×(−71.0) − 2×(−83.1) − 1×(−262.9) ≈ 71 ± 6 kcal/mol

GaCl3 + GdN → GaN + GdCl3
Formation energies (kcal/mol): GaCl3 −125; GdN −81; GaN −32; GdCl3 −243.
ΔE = 1×(−32) + 1×(−243) − 1×(−125) − 1×(−81) = −69 ± 5 kcal/mol

K2Se + Ag2O → K2O + Ag2Se
Formation energies (kcal/mol): K2Se −89; Ag2O −8; K2O −84; Ag2Se −10.
ΔE = 1×(−84) + 1×(−10) − 1×(−89) − 1×(−8) = 3 ± 4 kcal/mol

3 BeO + 2 YI3 → 3 BeI2 + Y2O3
Formation energies (kcal/mol): BeO −146.0; YI3 −150.9; BeI2 −50.2; Y2O3 −459.8.
ΔE = 3×(−50.2) + 1×(−459.8) − 3×(−146.0) − 2×(−150.9) ≈ 129 ± 5 kcal/mol

BeS + CdF2 → BeF2 + CdS
Formation energies (kcal/mol): BeS −61.6; CdF2 −168.6; BeF2 −247.4; CdS −36.9.
ΔE = 1×(−247.4) + 1×(−36.9) − 1×(−61.6) − 1×(−168.6) ≈ −54 ± 3 kcal/mol

2 ZnS + HfBr4 → 2 ZnBr2 + HfS2
Formation energies (kcal/mol): ZnS −48.3; HfBr4 −169.4; ZnBr2 −76.6; HfS2 −123.1.
ΔE = 2×(−76.6) + 1×(−123.1) − 2×(−48.3) − 1×(−169.4) ≈ −10 ± 5 kcal/mol

* * *

Lowest-energy products of mixtures of solids, 0 K

RbBr + AlBr3 = RbAlBr4   -0.67 ± 0.04 eV
CdBr2 + Eu = Cd + EuBr2   -4.09 ± 0.08 eV
InF3 + CeF3: no products of lower energy found

* * *

Bond lengths by coordination number

bond   neighbours  average length, median (Å)  average length, middle 80% (Å)  crystals  example
Rb–Br  6           3.14                        3.12–3.32                       36        Rb3AuBr6
Rb–Br  7           3.40                        3.40–3.51                       5         Rb5Dy3Br12
Rb–Br  8           3.52                        3.46–3.61                       22        RbLiBr2
Rb–Br  9           3.59                        3.52–3.69                       8         Rb2MnBr4
Rb–Br  10          3.59                        3.51–3.77                       6         Rb3MnBr5
Rb–Br  12          3.86                        3.72–4.09                       133       Rb2InAsBr6

* * *

Reaction energies between solids at 0 K

2 RbBr + ZnO -> Rb2O + ZnBr2   485 ± 10 kJ/mol
3 BaBr2 + Sc2S3 -> 3 BaS + 2 ScBr3   468 ± 30 kJ/mol
4 ScBr3 + 3 HfF4 -> 4 ScF3 + 3 HfBr4   -69 ± 20 kJ/mol
2 SrO + HfI4 -> 2 SrI2 + HfO2   -575 ± 14 kJ/mol
MgTe + SrO -> MgO + SrTe   -193 ± 12 kJ/mol
2 GaI3 + Nd2O3 -> Ga2O3 + 2 NdI3   -30 ± 20 kJ/mol
La2S3 + 2 GdBr3 -> 2 LaBr3 + Gd2S3   -102 ± 30 kJ/mol
3 MgO + 2 YN -> Mg3N2 + Y2O3   194 ± 30 kJ/mol
Ag2S + CdTe -> Ag2Te + CdS   -55 ± 14 kJ/mol
MgBr2 + CaS -> MgS + CaBr2   -21 ± 11 kJ/mol